# Relaxed crystal structures (calculated, from a machine-learned potential, ±0.7 kcal/mol per atom)

NaScAs2O7
Space group C2 (No. 5), 22 atoms in the conventional cell
Cell: a = 6.923 Å, b = 8.698 Å, c = 4.808 Å, β = 101.95 °
Na ×2 at 0.0000 0.2468 0.0000
Sc ×2 at 0.0000 0.6318 0.0000
As ×4 at 0.2857 0.4628 0.5858
O ×4 at 0.8305 0.7942 0.7462
O ×4 at 0.1229 0.4518 0.2806
O ×4 at 0.2389 0.6000 0.8033
O ×2 at 0.0000 0.0374 0.5000
Volume 141.6 Å³ per formula unit, formation energy -575 kcal/mol

---

Na2Ti2As2O
Space group I4/mmm (No. 139), 14 atoms in the conventional cell
Cell: a = 4.044 Å, c = 15.195 Å
Na ×4 at 0.5000 0.5000 0.6815
Ti ×4 at 0.5000 0.0000 0.5000
As ×4 at 0.5000 0.5000 0.8813
O ×2 at 0.0000 0.0000 0.0000
Volume 124.2 Å³ per formula unit, formation energy -222 kcal/mol

---

NaW2AsO9
Space group P2_12_12_1 (No. 19), 52 atoms in the conventional cell
Cell: a = 4.897 Å, b = 8.683 Å, c = 16.381 Å
Na ×4 at 0.8082 0.0114 0.1102
As ×4 at 0.1387 0.7248 0.2294
W ×4 at 0.1572 0.1198 0.4547
W ×4 at 0.3758 0.3852 0.1526
O ×4 at 0.4595 0.7449 0.4023
O ×4 at 0.2893 0.0013 0.5282
O ×4 at 0.0185 0.7686 0.1377
O ×4 at 0.2182 0.5395 0.2428
O ×4 at 0.4072 0.8415 0.2452
O ×4 at 0.9070 0.7479 0.3054
O ×4 at 0.3619 0.0476 0.3671
O ×4 at 0.3540 0.2969 0.4761
O ×4 at 0.8570 0.9723 0.4210
Volume 174.1 Å³ per formula unit, formation energy -612 kcal/mol

---

Na3Zn3As3O16
Space group P1 (No. 1), 50 atoms in the conventional cell
Cell: a = 9.263 Å, b = 9.278 Å, c = 9.283 Å, α = 90.23 °, β = 90.47 °, γ = 90.17 °
Na ×1 at 0.7008 0.3084 0.3089
Na ×1 at 0.3117 0.6889 0.2969
Na ×1 at 0.6816 0.6909 0.6802
Na ×1 at 0.8074 0.1985 0.8062
Na ×1 at 0.1914 0.8081 0.8092
Na ×1 at 0.2028 0.1979 0.2013
Zn ×1 at 0.0136 0.2480 0.5048
Zn ×1 at 0.4999 0.0139 0.7467
Zn ×1 at 0.2476 0.4987 0.9852
Zn ×1 at 0.5113 0.9949 0.2493
Zn ×1 at 0.7460 0.5129 0.0022
Zn ×1 at 0.9993 0.7521 0.4926
As ×1 at 0.5014 0.2530 0.0036
As ×1 at 0.9908 0.5039 0.7471
As ×1 at 0.2548 0.9954 0.4961
As ×1 at 0.0033 0.4985 0.2500
As ×1 at 0.7539 0.0023 0.5024
As ×1 at 0.4962 0.7551 0.9922
O ×1 at 0.3691 0.3445 0.9228
O ×1 at 0.0747 0.3720 0.6591
O ×1 at 0.3521 0.0829 0.6199
O ×1 at 0.6281 0.3570 0.0843
O ×1 at 0.9334 0.3611 0.3450
O ×1 at 0.6507 0.0851 0.3780
O ×1 at 0.3585 0.6602 0.0625
O ×1 at 0.0863 0.6223 0.3539
O ×1 at 0.3524 0.9170 0.3649
O ×1 at 0.6170 0.6488 0.9091
O ×1 at 0.9144 0.6317 0.6436
O ×1 at 0.6561 0.9278 0.6354
O ×1 at 0.8559 0.4299 0.8431
O ×1 at 0.5862 0.1535 0.8787
O ×1 at 0.8543 0.1327 0.5816
O ×1 at 0.1121 0.5878 0.8540
O ×1 at 0.4206 0.8583 0.8634
O ×1 at 0.1600 0.8628 0.5764
O ×1 at 0.8708 0.5745 0.1564
O ×1 at 0.5778 0.8431 0.1264
O ×1 at 0.8466 0.8718 0.4227
O ×1 at 0.1365 0.4245 0.1494
O ×1 at 0.4279 0.1512 0.1337
O ×1 at 0.1451 0.1144 0.4146
O ×1 at 0.1437 0.0945 0.8533
O ×1 at 0.0703 0.1634 0.9350
O ×1 at 0.0331 0.8745 0.0883
O ×1 at 0.9050 0.8971 0.0791
O ×1 at 0.5610 0.3975 0.6062
O ×1 at 0.4052 0.5639 0.6425
O ×1 at 0.4322 0.4305 0.6360
O ×1 at 0.3281 0.4211 0.3270
Volume 398.9 Å³ per formula unit, formation energy -829 kcal/mol

---

NaZnAsO4
Space group P6_3 (No. 173), 42 atoms in the conventional cell
Cell: a = 8.961 Å, c = 8.177 Å
Na ×2 at 0.6667 0.3333 0.1912
Na ×2 at 0.0000 0.0000 0.7002
Na ×2 at 0.6667 0.3333 0.7739
Zn ×6 at 0.3236 0.3396 0.3974
As ×6 at 0.9720 0.3136 0.5035
O ×6 at 0.8170 0.2287 0.3593
O ×6 at 0.8686 0.2647 0.6835
O ×6 at 0.0994 0.5282 0.4814
O ×6 at 0.0962 0.2221 0.4973
Volume 94.8 Å³ per formula unit, formation energy -300 kcal/mol

---

Na6Zn3As4O19
Space group P2_13 (No. 198), 128 atoms in the conventional cell
Cell: a = 12.126 Å
Na ×12 at 0.2519 0.9138 0.5064
Na ×12 at 0.2460 0.6645 0.9925
Zn ×12 at 0.2355 0.6249 0.4969
As ×4 at 0.2774 0.7774 0.7226
As ×4 at 0.0274 0.5274 0.9726
As ×4 at 0.7650 0.2650 0.2350
As ×4 at 0.5148 0.0148 0.4852
O ×4 at 0.4363 0.9363 0.5637
O ×4 at 0.1987 0.6987 0.8013
O ×4 at 0.9482 0.4482 0.0518
O ×4 at 0.6858 0.1858 0.3142
O ×12 at 0.4039 0.8044 0.7740
O ×12 at 0.9773 0.5545 0.8455
O ×12 at 0.8657 0.3294 0.3074
O ×12 at 0.4409 0.0786 0.3854
O ×12 at 0.2566 0.1250 0.5040
Volume 445.7 Å³ per formula unit, formation energy -1103 kcal/mol

# Relaxed crystal structure (±1.2 kcal/mol per atom)

### Na5SnAs3
Space group P2_1/c (No. 14), 36 atoms in the conventional cell
Cell: a = 8.478 Å, b = 7.565 Å, c = 15.937 Å, β = 121.71 °
Na ×4 at 0.0055 0.1607 0.5822; neighbours 4 As at 2.94–3.02 Å, 8 Na at 3.28–3.57 Å
Na ×4 at 0.0911 0.4961 0.7592; neighbours 4 As at 2.95–3.28 Å, 8 Na at 3.28–4.04 Å, 2 Sn at 3.39–3.44 Å
Na ×4 at 0.4100 0.0399 0.5894; neighbours 5 As at 3.03–3.41 Å, 8 Na at 3.26–4.13 Å, 2 Sn at 3.51–3.66 Å
Na ×4 at 0.2531 0.5226 0.5873; neighbours 5 As at 3.19–3.33 Å, 8 Na at 3.39–4.13 Å, 2 Sn at 3.50–3.57 Å
Na ×4 at 0.3147 0.8581 0.7431; neighbours 4 As at 2.91–2.96 Å, 7 Na at 3.26–3.58 Å, 1 Sn at 3.37 Å
Sn ×4 at 0.6616 0.8529 0.0898; neighbours 4 As at 2.59–2.69 Å, 7 Na at 3.37–3.66 Å
As ×4 at 0.6384 0.7532 0.2385; neighbours 1 Sn at 2.59 Å, 8 Na at 2.91–3.37 Å
As ×4 at 0.3327 0.7059 0.4287; neighbours 2 Sn at 2.65–2.69 Å, 6 Na at 2.92–3.41 Å
As ×4 at 0.9410 0.7682 0.5826; neighbours 1 Sn at 2.60 Å, 8 Na at 2.92–3.20 Å
Volume 217.4 Å³ per formula unit, formation energy −108 kcal/mol